## Median bond lengths in relaxed crystals (computed, from a machine-learned potential)

Ti(II)–F: neighbours 6; average length, median 2.12 Å; average length, middle 80% 2.08–2.17 Å; crystals 8; example AlTiF5. V(II)–F: neighbours 6; average length, median 2.08 Å; average length, middle 80% 2.06–2.09 Å; crystals 42; example CaVF4. Cr(II)–F: neighbours 6; average length, median 2.12 Å; average length, middle 80% 2.07–2.14 Å; crystals 6; example CrZrF6. Mn(II)–F: neighbours 6; average length, median 2.11 Å; average length, middle 80% 2.10–2.16 Å; crystals 117; example Li2Mn3F8. Fe(II)–F: neighbours 6; average length, median 2.06 Å; average length, middle 80% 2.05–2.10 Å; crystals 93; example Li4Fe7O2F14. Co(II)–F: neighbours 6; average length, median 2.03 Å; average length, middle 80% 2.02–2.06 Å; crystals 50; example CaCo6O2F10. Ni(II)–F: neighbours 6; average length, median 2.00 Å; average length, middle 80% 1.98–2.02 Å; crystals 53; example NiZrF6. Cu(II)–F: neighbours 6; average length, median 2.01 Å; average length, middle 80% 1.97–2.05 Å; crystals 21; example Li6CuF8. Zn(II)–F: neighbours 6; average length, median 2.01 Å; average length, middle 80% 1.99–2.03 Å; crystals 30; example Na2ZnGaF7.


| bond | neighbours | average length, median (Å) | average length, middle 80% (Å) | crystals | example |
| --- | --- | --- | --- | --- | --- |
| Sc(III)–F | 6 | 2.01 | 1.99–2.02 | 37 | Cs4Na2ScGaF12 |
| Ti(III)–F | 6 | 1.96 | 1.95–1.97 | 55 | MgTiF5 |
| V(III)–F | 6 | 1.93 | 1.92–1.95 | 111 | KVF4 |
| Cr(III)–F | 6 | 1.90 | 1.89–1.91 | 64 | K2NaCrF6 |
| Mn(III)–F | 6 | 1.95 | 1.93–1.98 | 59 | Li4MnF7 |
| Fe(III)–F | 6 | 1.93 | 1.91–1.95 | 120 | Li11Fe6F29 |
| Co(III)–F | 6 | 1.89 | 1.83–1.92 | 56 | RbNa2CoF6 |
| Ni(III)–F | 6 | 1.89 | 1.88–1.92 | 29 | Na2LiNiF6 |
| Cu(III)–F | 6 | 1.87 | 1.86–1.88 | 36 | Na3CuF6 |


{"bond": "Ti(IV)–F", "neighbours": "6", "average length, median (Å)": "1.86", "average length, middle 80% (Å)": "1.85–1.87", "crystals": "17", "example": "Cs3TiF7"}
{"bond": "V(IV)–F", "neighbours": "6", "average length, median (Å)": "1.83", "average length, middle 80% (Å)": "1.81–1.86", "crystals": "63", "example": "LiV2F9"}
{"bond": "Cr(IV)–F", "neighbours": "6", "average length, median (Å)": "1.82", "average length, middle 80% (Å)": "1.81–1.85", "crystals": "19", "example": "CdCrF6"}
{"bond": "Mn(IV)–F", "neighbours": "6", "average length, median (Å)": "1.81", "average length, middle 80% (Å)": "1.80–1.82", "crystals": "42", "example": "Li2MnF6"}
{"bond": "Fe(IV)–F", "neighbours": "6", "average length, median (Å)": "1.85", "average length, middle 80% (Å)": "1.81–1.93", "crystals": "18", "example": "LiFe8F33"}
{"bond": "Co(IV)–F", "neighbours": "6", "average length, median (Å)": "1.78", "average length, middle 80% (Å)": "1.74–1.94", "crystals": "8", "example": "Co3AlF15"}
{"bond": "Ni(IV)–F", "neighbours": "6", "average length, median (Å)": "1.77", "average length, middle 80% (Å)": "1.77–1.78", "crystals": "11", "example": "Cs2NiF6"}
{"bond": "Cu(IV)–F", "neighbours": "6", "average length, median (Å)": "1.84", "average length, middle 80% (Å)": "1.83–1.84", "crystals": "4", "example": "Li2CuF6"}